# Crystal structure (computed, from a machine-learned potential, ±3 kJ/mol per atom)

Cs2IrCl6
Space group Fm-3m (No. 225), 36 atoms in the conventional cell
Cell: a = 10.071 Å
Cs ×8 at 0.7500 0.2500 0.2500
Ir ×4 at 0.0000 0.0000 0.5000
Cl ×24 at 0.5000 0.5000 0.2688
Volume 255.3 Å³ per formula unit, formation energy -1275 kJ/mol
Same arrangement of atoms: Cs2SeCl6, Cs2HfI6, K2VCl6, Rb2WCl6

---

# Crystal structures (±0.7 kcal/mol per atom)

### Cs2KMoCl6
Space group Fm-3m (No. 225), 40 atoms in the conventional cell
Cell: a = 10.692 Å
Cs ×8 at 0.2500 0.2500 0.7500
K ×4 at 0.5000 0.0000 0.0000
Mo ×4 at 0.5000 0.0000 0.5000
Cl ×24 at 0.2277 0.0000 0.0000
Volume 305.6 Å³ per formula unit, formation energy -433 kcal/mol

### CsKCl2O8
Space group R-3m (No. 166), 36 atoms in the conventional cell
Cell: a = 5.664 Å, c = 21.283 Å
Cs ×3 at 0.0000 0.0000 0.5000
K ×3 at 0.6667 0.3333 0.3333
Cl ×6 at 0.3333 0.6667 0.4013
O ×18 at 0.5284 0.4716 0.5757
O ×6 at 0.6667 0.3333 0.6663
Volume 197.1 Å³ per formula unit, formation energy -217 kcal/mol

### Cs2KPrCl6
Space group Fm-3m (No. 225), 40 atoms in the conventional cell
Cell: a = 11.249 Å
Cs ×8 at 0.2500 0.2500 0.7500
K ×4 at 0.0000 0.0000 0.5000
Pr ×4 at 0.5000 0.5000 0.0000
Cl ×24 at 0.7402 0.0000 0.5000
Volume 355.9 Å³ per formula unit, formation energy -567 kcal/mol

### CsK2SbCl6
Space group Fm-3m (No. 225), 40 atoms in the conventional cell
Cell: a = 11.563 Å
Cs ×4 at 0.5000 0.5000 0.0000
K ×8 at 0.7500 0.7500 0.2500
Sb ×4 at 0.5000 0.0000 0.0000
Cl ×24 at 0.7264 0.0000 0.0000
Volume 386.5 Å³ per formula unit, formation energy -370 kcal/mol